Relaxed crystal structures (computed, ±0.7 kcal/mol per atom)

### FePO4
Space group R-3c (No. 167), 108 atoms in the conventional cell
Cell: a = 8.520 Å, c = 19.990 Å
Fe ×6 at 0.0000 0.0000 0.0000; neighbours 6 O at 2.05 Å
Fe ×12 at 0.6667 0.3333 0.9795; neighbours 6 O at 1.89–2.09 Å
P ×18 at 0.0351 0.3684 0.9167; neighbours 4 O at 1.51–1.56 Å
O ×36 at 0.8592 0.3207 0.6454; neighbours 1 P at 1.51 Å, 1 Fe at 1.89 Å
O ×36 at 0.0096 0.1766 0.9284; neighbours 1 P at 1.56 Å, 2 Fe at 2.05–2.09 Å
Volume 69.8 Å³ per formula unit, formation energy -302 kcal/mol

### MgYVS4
Space group Imma (No. 74), 28 atoms in the conventional cell
Cell: a = 7.478 Å, b = 7.616 Å, c = 10.587 Å
Y ×4 at 0.5000 0.5000 0.0000; neighbours 6 S at 2.67–2.70 Å
Mg ×4 at 0.0000 0.2500 0.1264; neighbours 4 S at 2.42–2.48 Å
V ×4 at 0.2500 0.7500 0.2500; neighbours 6 S at 2.45–2.51 Å
S ×8 at 0.0000 0.5298 0.2462; neighbours 1 Mg at 2.48 Å, 2 V at 2.51 Å, 1 Y at 2.70 Å
S ×8 at 0.7497 0.7500 0.0185; neighbours 1 Mg at 2.42 Å, 1 V at 2.45 Å, 2 Y at 2.67 Å
Volume 150.7 Å³ per formula unit, formation energy -270 kcal/mol

### La2EuS4
Space group I-42d (No. 122), 28 atoms in the conventional cell
Cell: a = 8.709 Å, c = 8.681 Å
La ×8 at 0.2500 0.3707 0.8750; neighbours 8 S at 2.90–3.11 Å
Eu ×4 at 0.5000 0.5000 0.5000; neighbours 8 S at 2.95–3.11 Å
S ×16 at 0.6741 0.5757 0.1961; neighbours 4 La at 2.90–3.11 Å, 2 Eu at 2.95–3.11 Å
Volume 164.6 Å³ per formula unit, formation energy -405 kcal/mol
Same arrangement of atoms: Nd2EuS4, SmGd2S4, SrLa2Se4, SrNd2Se4

### Ba2V2O5
Space group P4/mmm (No. 123), 9 atoms in the conventional cell
Cell: a = 3.933 Å, c = 8.049 Å
Ba ×1 at 0.5000 0.5000 0.0000; neighbours 8 O at 2.73 Å
Ba ×1 at 0.5000 0.5000 0.5000; neighbours 12 O at 2.78–2.89 Å
V ×2 at 0.0000 0.0000 0.2612; neighbours 5 O at 1.92–1.98 Å
O ×4 at 0.0000 0.5000 0.2361; neighbours 2 V at 1.98 Å, 4 Ba at 2.73–2.89 Å
O ×1 at 0.0000 0.0000 0.5000; neighbours 2 V at 1.92 Å, 4 Ba at 2.78 Å
Volume 124.5 Å³ per formula unit, formation energy -569 kcal/mol
Same arrangement of atoms: Ba2Fe2O5, Ba2Sc2O5, Eu2Ti2O5, Rb2U2O5

### CaAlSiO5
Space group C2/c (No. 15), 32 atoms in the conventional cell
Cell: a = 6.359 Å, b = 8.592 Å, c = 7.004 Å, β = 113.71 °
Ca ×4 at 0.5000 0.1662 0.2500; neighbours 7 O at 2.31–2.57 Å
Al ×4 at 0.5000 0.5000 0.5000; neighbours 6 O at 1.84–1.96 Å
Si ×4 at 0.5000 0.8149 0.2500; neighbours 4 O at 1.63 Å
O ×4 at 0.5000 0.4345 0.2500; neighbours 2 Al at 1.84 Å, 1 Ca at 2.31 Å
O ×8 at 0.5968 0.7094 0.1098; neighbours 1 Si at 1.63 Å, 1 Al at 1.96 Å, 2 Ca at 2.38–2.57 Å
O ×8 at 0.6976 0.9361 0.3978; neighbours 1 Si at 1.64 Å, 1 Al at 1.85 Å, 1 Ca at 2.35 Å
Volume 87.6 Å³ per formula unit, formation energy -571 kcal/mol

### Na3LiMn5O9
Space group P1 (No. 1), 18 atoms in the conventional cell
Cell: a = 5.233 Å, b = 5.235 Å, c = 8.326 Å, α = 71.75 °, β = 72.10 °, γ = 60.83 °
Na ×1 at 0.8508 0.8161 0.4782; neighbours 6 O at 2.29–2.47 Å
Na ×1 at 0.1817 0.1556 0.4829; neighbours 6 O at 2.28–2.40 Å
Na ×1 at 0.5296 0.4841 0.4800; neighbours 6 O at 2.31–2.50 Å
Li ×1 at 0.9530 0.5924 0.1711; neighbours 4 O at 2.00–2.25 Å
Mn ×1 at 0.6040 0.2919 0.1543; neighbours 6 O at 1.87–2.36 Å
Mn ×1 at 0.2651 0.9527 0.1545; neighbours 6 O at 1.87–2.36 Å
Mn ×1 at 0.0676 0.3864 0.8187; neighbours 6 O at 1.91–2.46 Å
Mn ×1 at 0.3931 0.7125 0.8196; neighbours 6 O at 1.90–2.46 Å
Mn ×1 at 0.7303 0.0453 0.8247; neighbours 6 O at 2.11–2.25 Å
O ×1 at 0.5987 0.6832 0.9942; neighbours 5 Mn at 1.99–2.46 Å
O ×1 at 0.3134 0.3720 0.9607; neighbours 5 Mn at 1.96–2.36 Å, 1 Li at 2.25 Å
O ×1 at 0.2643 0.5392 0.2858; neighbours 2 Mn at 1.87–2.10 Å, 1 Li at 2.00 Å, 3 Na at 2.29–2.37 Å
O ×1 at 0.9295 0.2060 0.2864; neighbours 2 Mn at 1.87–2.10 Å, 1 Li at 2.00 Å, 3 Na at 2.28–2.35 Å
O ×1 at 0.5550 0.9286 0.2639; neighbours 2 Mn at 1.93 Å, 1 Li at 2.08 Å, 3 Na at 2.34–2.49 Å
O ×1 at 0.1272 0.7389 0.6889; neighbours 3 Mn at 1.94–2.15 Å, 3 Na at 2.39–2.42 Å
O ×1 at 0.4423 0.0605 0.6886; neighbours 3 Mn at 1.90–2.13 Å, 3 Na at 2.30–2.50 Å
O ×1 at 0.8039 0.4257 0.6882; neighbours 3 Mn at 1.91–2.12 Å, 3 Na at 2.30–2.43 Å
O ×1 at 0.9803 0.0652 0.9939; neighbours 5 Mn at 1.99–2.46 Å
Volume 185.8 Å³ per formula unit, formation energy -847 kcal/mol

Relaxed crystal structures (±0.05 eV per atom)

ZrOsAl
Space group Amm2 (No. 38), 24 atoms in the conventional cell
Cell: a = 8.397 Å, b = 5.278 Å, c = 9.070 Å
Zr ×4 at 0.6987 0.5000 0.8347
Zr ×4 at 0.8202 0.5000 0.1725
Al ×4 at 0.7503 0.5000 0.4948
Al ×4 at 0.5000 0.2567 0.0869
Os ×2 at 0.5000 0.5000 0.3317
Os ×4 at 0.0000 0.7458 0.9136
Os ×2 at 0.0000 0.5000 0.6633
Volume 50.3 Å³ per formula unit, formation energy -1.55 eV per formula unit

Ca4SiN4
Space group P2_1/c (No. 14), 36 atoms in the conventional cell
Cell: a = 9.140 Å, b = 5.947 Å, c = 10.952 Å, β = 116.36 °
Ca ×4 at 0.1490 0.9214 0.1551
Ca ×4 at 0.0471 0.9189 0.3800
Ca ×4 at 0.6460 0.8502 0.2692
Ca ×4 at 0.5796 0.2562 0.0432
Si ×4 at 0.7673 0.8539 0.0482
N ×4 at 0.9056 0.7458 0.4880
N ×4 at 0.8371 0.0689 0.1750
N ×4 at 0.7000 0.6199 0.1105
N ×4 at 0.6016 0.5292 0.3948
Volume 133.4 Å³ per formula unit, formation energy -10.46 eV per formula unit